## Relaxed crystal structures (calculated, from a machine-learned potential, ±0.05 eV per atom)

### Li4SnP2O8
Space group P2_1/c (No. 14), 60 atoms in the conventional cell
Cell: a = 9.483 Å, b = 10.007 Å, c = 7.928 Å, β = 98.09 °
Li ×4 at 0.9111 0.6620 0.0596; neighbours 4 O at 1.92–1.97 Å
Li ×4 at 0.8726 0.1660 0.1016; neighbours 4 O at 1.89–1.96 Å
Li ×4 at 0.2869 0.3310 0.2885; neighbours 3 O at 1.86–1.95 Å
Li ×4 at 0.0198 0.4220 0.2402; neighbours 4 O at 1.92–2.06 Å
Sn ×4 at 0.3966 0.8528 0.2308; neighbours 3 O at 2.05–2.15 Å
P ×4 at 0.7756 0.4057 0.9303; neighbours 4 O at 1.52–1.56 Å
P ×4 at 0.1783 0.0900 0.1160; neighbours 4 O at 1.51–1.57 Å
O ×4 at 0.7902 0.0628 0.9050; neighbours 1 P at 1.57 Å, 1 Li at 1.94 Å, 1 Sn at 2.12 Å
O ×4 at 0.9082 0.3459 0.0359; neighbours 1 P at 1.53 Å, 3 Li at 1.92–1.97 Å
O ×4 at 0.6475 0.3936 0.0286; neighbours 1 P at 1.54 Å, 1 Sn at 2.05 Å
O ×4 at 0.1958 0.4507 0.1180; neighbours 1 P at 1.52 Å, 3 Li at 1.92–2.06 Å
O ×4 at 0.8592 0.8488 0.0624; neighbours 1 P at 1.54 Å, 3 Li at 1.93–1.95 Å
O ×4 at 0.3062 0.1560 0.2161; neighbours 1 P at 1.51 Å, 1 Li at 1.86 Å
O ×4 at 0.2645 0.6785 0.2351; neighbours 1 P at 1.56 Å, 1 Li at 1.96 Å, 1 Sn at 2.15 Å
O ×4 at 0.0474 0.0970 0.2113; neighbours 1 P at 1.54 Å, 3 Li at 1.89–1.92 Å
Volume 186.2 Å³ per formula unit, formation energy -37.39 eV per formula unit

### Ba7Ca2Mn5O20
Space group R-3m (No. 166), 102 atoms in the conventional cell
Cell: a = 5.791 Å, c = 51.239 Å
Ba ×6 at 0.3333 0.6667 0.5208; neighbours 12 O at 2.90–3.06 Å
Ba ×3 at 0.3333 0.6667 0.6667; neighbours 12 O at 2.78–3.34 Å
Ba ×6 at 0.0000 0.0000 0.3883; neighbours 10 O at 2.68–2.97 Å
Ba ×6 at 0.3333 0.6667 0.4398; neighbours 9 O at 2.66–2.93 Å
Ca ×6 at 0.6667 0.3333 0.4077; neighbours 6 O at 2.17–2.40 Å
Mn ×6 at 0.3333 0.6667 0.3637; neighbours 4 O at 1.66–1.71 Å
Mn ×6 at 0.0000 0.0000 0.5491; neighbours 6 O at 1.84–1.99 Å, 1 Mn at 2.51 Å
Mn ×3 at 0.0000 0.0000 0.5000; neighbours 6 O at 1.90 Å, 2 Mn at 2.51 Å
O ×18 at 0.1531 0.8469 0.5690; neighbours 1 Mn at 1.84 Å, 1 Ca at 2.17 Å, 4 Ba at 2.68–3.06 Å
O ×18 at 0.0149 0.5074 0.3756; neighbours 1 Mn at 1.71 Å, 1 Ca at 2.40 Å, 3 Ba at 2.78–2.97 Å
O ×18 at 0.8524 0.1476 0.5232; neighbours 2 Mn at 1.90–1.99 Å, 4 Ba at 2.66–2.92 Å
O ×6 at 0.0000 0.0000 0.6646; neighbours 1 Mn at 1.66 Å, 4 Ba at 2.71–3.34 Å
Volume 496.0 Å³ per formula unit, formation energy -90.58 eV per formula unit

### Li3Fe8B8O24
Space group P1 (No. 1), 43 atoms in the conventional cell
Cell: a = 5.220 Å, b = 8.889 Å, c = 9.819 Å, α = 91.24 °, β = 90.78 °, γ = 90.07 °
Li ×1 at 0.6584 0.9970 0.0936; neighbours 4 O at 1.88–2.03 Å
Li ×1 at 0.1601 0.4896 0.1263; neighbours 5 O at 1.89–2.35 Å
Li ×1 at 0.3491 0.0035 0.3997; neighbours 4 O at 1.95–2.07 Å
Fe ×1 at 0.1602 0.1493 0.1141; neighbours 5 O at 1.92–2.18 Å
Fe ×1 at 0.8412 0.1721 0.3704; neighbours 5 O at 1.87–2.04 Å
Fe ×1 at 0.3310 0.3349 0.8702; neighbours 5 O at 1.85–2.07 Å
Fe ×1 at 0.6627 0.3407 0.6268; neighbours 5 O at 1.82–2.06 Å
Fe ×1 at 0.3386 0.6639 0.3694; neighbours 5 O at 1.88–2.08 Å
Fe ×1 at 0.1559 0.8453 0.6273; neighbours 5 O at 1.93–2.24 Å
Fe ×1 at 0.6675 0.6554 0.1199; neighbours 5 O at 1.92–2.12 Å
Fe ×1 at 0.8337 0.8319 0.8634; neighbours 5 O at 1.89–2.18 Å
B ×1 at 0.1736 0.1776 0.6148; neighbours 3 O at 1.34–1.39 Å
B ×1 at 0.3364 0.3280 0.3648; neighbours 3 O at 1.34–1.39 Å
B ×1 at 0.8258 0.1649 0.8725; neighbours 3 O at 1.35–1.39 Å
B ×1 at 0.6676 0.3268 0.1201; neighbours 3 O at 1.34–1.40 Å
B ×1 at 0.3285 0.6677 0.8773; neighbours 3 O at 1.36–1.38 Å
B ×1 at 0.6541 0.6726 0.6195; neighbours 3 O at 1.35–1.39 Å
B ×1 at 0.1690 0.8272 0.1241; neighbours 3 O at 1.36–1.39 Å
B ×1 at 0.8320 0.8376 0.3668; neighbours 3 O at 1.37–1.39 Å
O ×1 at 0.2894 0.0440 0.5975; neighbours 1 B at 1.34 Å, 1 Fe at 1.93 Å, 1 Li at 2.00 Å
O ×1 at 0.0801 0.1853 0.9081; neighbours 1 B at 1.38 Å, 2 Fe at 1.91–2.09 Å
O ×1 at 0.7121 0.0303 0.8925; neighbours 1 B at 1.35 Å, 1 Fe at 1.89 Å, 1 Li at 2.03 Å
O ×1 at 0.2028 0.1957 0.3324; neighbours 1 B at 1.39 Å, 2 Fe at 1.94–2.18 Å, 1 Li at 1.99 Å
O ×1 at 0.2990 0.3051 0.6662; neighbours 1 B at 1.39 Å, 2 Fe at 1.97–2.02 Å
O ×1 at 0.7807 0.1935 0.1659; neighbours 1 B at 1.40 Å, 1 Li at 1.97 Å, 2 Fe at 2.04–2.09 Å
O ×1 at 0.9210 0.1972 0.5714; neighbours 1 B at 1.39 Å, 2 Fe at 1.93–2.02 Å
O ×1 at 0.4134 0.3192 0.0759; neighbours 1 B at 1.39 Å, 2 Fe at 2.05–2.07 Å, 1 Li at 2.07 Å
O ×1 at 0.2371 0.4630 0.3364; neighbours 1 B at 1.34 Å, 1 Fe at 1.88 Å, 1 Li at 2.12 Å
O ×1 at 0.5772 0.3115 0.4229; neighbours 1 B at 1.38 Å, 2 Fe at 1.92–2.06 Å
O ×1 at 0.6885 0.2873 0.8259; neighbours 1 B at 1.39 Å, 2 Fe at 1.97–2.02 Å
O ×1 at 0.2186 0.5308 0.8927; neighbours 1 B at 1.36 Å, 1 Fe at 1.85 Å, 1 Li at 2.35 Å
O ×1 at 0.8039 0.4544 0.1201; neighbours 1 B at 1.34 Å, 1 Li at 1.89 Å, 1 Fe at 1.92 Å
O ×1 at 0.2786 0.6915 0.1621; neighbours 1 B at 1.39 Å, 1 Li at 1.92 Å, 2 Fe at 2.08–2.10 Å
O ×1 at 0.4090 0.6882 0.5651; neighbours 1 B at 1.39 Å, 2 Fe at 1.96–2.01 Å
O ×1 at 0.7642 0.5365 0.6311; neighbours 1 B at 1.35 Å, 1 Fe at 1.82 Å
O ×1 at 0.5813 0.6903 0.9152; neighbours 1 B at 1.38 Å, 2 Fe at 1.90–2.08 Å
O ×1 at 0.0897 0.8278 0.4016; neighbours 1 B at 1.39 Å, 2 Fe at 1.98–2.24 Å, 1 Li at 2.07 Å
O ×1 at 0.1889 0.7887 0.8311; neighbours 1 B at 1.38 Å, 2 Fe at 1.92–2.08 Å
O ×1 at 0.6930 0.7110 0.3311; neighbours 1 B at 1.37 Å, 2 Fe at 1.94–2.12 Å
O ×1 at 0.7833 0.8017 0.6636; neighbours 1 B at 1.39 Å, 2 Fe at 1.99–2.02 Å
O ×1 at 0.3132 0.9544 0.1315; neighbours 1 B at 1.36 Å, 1 Li at 1.88 Å, 1 Fe at 1.92 Å
O ×1 at 0.9147 0.8300 0.0815; neighbours 1 B at 1.39 Å, 1 Li at 2.00 Å, 2 Fe at 2.06–2.18 Å
O ×1 at 0.7132 0.9749 0.3659; neighbours 1 B at 1.37 Å, 1 Fe at 1.87 Å, 1 Li at 1.95 Å
Volume 455.5 Å³ per formula unit, formation energy -92.98 eV per formula unit

### MgZn2
Space group P-6m2 (No. 187), 6 atoms in the conventional cell
Cell: a = 3.000 Å, c = 13.221 Å
Mg ×2 at 0.0000 0.0000 0.6733; neighbours 6 Zn at 2.85–2.87 Å, 6 Mg at 3.00 Å
Zn ×1 at 0.0000 0.0000 0.0000; neighbours 12 Zn at 2.69–3.00 Å
Zn ×2 at 0.6667 0.3333 0.8446; neighbours 9 Zn at 2.69–3.00 Å, 3 Mg at 2.85 Å
Zn ×1 at 0.6667 0.3333 0.5000; neighbours 6 Mg at 2.87 Å, 6 Zn at 3.00 Å
Volume 51.5 Å³ per formula unit, formation energy 0.10 eV per formula unit


## Relaxed crystal structures (±1.2 kcal/mol per atom)

### NdC2
Space group I4/mmm (No. 139), 6 atoms in the conventional cell
Cell: a = 3.790 Å, c = 6.377 Å
Nd ×2 at 0.5000 0.5000 0.5000
C ×4 at 0.5000 0.5000 0.8987
Volume 45.8 Å³ per formula unit, formation energy -22 kcal/mol
Same arrangement of atoms: YbC2, UC2, PrC2, ErC2

---

### CaV2O4
Space group C222_1 (No. 20), 28 atoms in the conventional cell
Cell: a = 3.024 Å, b = 9.742 Å, c = 9.949 Å
Ca ×4 at 0.0000 0.3862 0.7500
V ×8 at 0.5021 0.3671 0.0687
O ×8 at 0.9885 0.2323 0.3926
O ×4 at 0.5000 0.4375 0.2500
O ×4 at 0.9728 0.5000 0.0000
Volume 73.3 Å³ per formula unit, formation energy -455 kcal/mol

---

### Na2Ga2H4Si3O12
Space group P1 (No. 1), 92 atoms in the conventional cell
Cell: a = 7.804 Å, b = 8.820 Å, c = 16.047 Å, α = 79.47 °, β = 81.83 °, γ = 89.88 °
Na: neighbours 4 to 8 O at 2.18–3.03 Å, 0 to 1 H at 2.04 Å
Ga: neighbours 3 to 5 O at 1.77–2.24 Å, 0 to 1 Ga at 2.41 Å, 0 to 1 H at 1.58 Å
Si: neighbours 0 to 1 H at 1.45–1.48 Å, 2 to 5 O at 1.57–1.80 Å, 0 to 1 Si at 2.33–2.35 Å
H: neighbours 0 to 1 O at 0.96–1.02 Å, 0 to 1 Si at 1.45–1.48 Å, 0 to 1 H at 0.74 Å, 0 to 1 Ga at 1.58 Å, 0 to 1 Na at 2.04 Å
O: neighbours 0 to 1 H at 0.96–1.02 Å, 0 to 2 O at 1.43–1.48 Å, 0 to 2 Ga at 1.77–2.24 Å, 0 to 2 Na at 2.18–3.03 Å, 0 to 2 Si at 1.57–1.80 Å
Volume 268.7 Å³ per formula unit, formation energy -946 kcal/mol